Crystal structures (calculated, machine-learned potential, ±0.03 eV/atom)

Na7Cu3O8
Space group P-1 (No. 2), 18 atoms in the conventional cell
Cell: a = 5.545 Å, b = 6.063 Å, c = 7.856 Å, α = 110.10 °, β = 108.65 °, γ = 90.48 °
Na ×2 at 0.2860 0.3894 0.3862; neighbours 6 O at 2.35–2.77 Å
Na ×2 at 0.6227 0.1639 0.7092; neighbours 5 O at 2.29–2.51 Å
Na ×2 at 0.7494 0.6292 0.0589; neighbours 5 O at 2.21–2.63 Å
Na ×1 at 0.0000 0.0000 0.5000; neighbours 4 O at 2.15–2.29 Å
Cu ×2 at 0.7454 0.2485 0.2382; neighbours 4 O at 1.80–1.89 Å
Cu ×1 at 0.0000 0.0000 0.0000; neighbours 4 O at 1.80 Å
O ×2 at 0.5696 0.4986 0.2479; neighbours 1 Cu at 1.80 Å, 5 Na at 2.29–2.56 Å
O ×2 at 0.6520 0.1932 0.4226; neighbours 1 Cu at 1.81 Å, 5 Na at 2.29–2.41 Å
O ×2 at 0.8688 0.2788 0.0481; neighbours 2 Cu at 1.81–1.89 Å, 4 Na at 2.21–2.77 Å
O ×2 at 0.9645 0.0104 0.2228; neighbours 2 Cu at 1.80–1.89 Å, 4 Na at 2.15–2.56 Å
Volume 232.9 Å³ per formula unit, formation energy -1.292 eV/atom

---

Na5Cu3P4O16
Space group P-1 (No. 2), 28 atoms in the conventional cell
Cell: a = 5.085 Å, b = 8.237 Å, c = 9.045 Å, α = 64.23 °, β = 89.36 °, γ = 72.57 °
Na ×1 at 0.5000 0.0000 0.5000; neighbours 8 O at 2.37–2.91 Å
Na ×2 at 0.2180 0.5324 0.2441; neighbours 7 O at 2.27–2.87 Å
Na ×2 at 0.8428 0.3449 0.1384; neighbours 6 O at 2.26–2.79 Å
Cu ×1 at 0.0000 0.0000 0.0000; neighbours 4 O at 1.89–2.03 Å
Cu ×2 at 0.6571 0.7506 0.2946; neighbours 5 O at 1.91–2.16 Å
P ×2 at 0.4225 0.1897 0.0662; neighbours 4 O at 1.51–1.57 Å
P ×2 at 0.2078 0.7053 0.5169; neighbours 4 O at 1.51–1.57 Å
O ×2 at 0.2290 0.1785 0.9395; neighbours 1 P at 1.57 Å, 2 Cu at 2.03–2.06 Å, 1 Na at 2.65 Å
O ×2 at 0.4731 0.0148 0.2325; neighbours 1 P at 1.52 Å, 1 Cu at 1.91 Å, 1 Na at 2.37 Å
O ×2 at 0.6957 0.2051 0.9920; neighbours 1 P at 1.55 Å, 1 Cu at 1.89 Å, 2 Na at 2.35–2.44 Å
O ×2 at 0.2904 0.3673 0.0882; neighbours 1 P at 1.51 Å, 4 Na at 2.26–2.79 Å
O ×2 at 0.5111 0.7049 0.5066; neighbours 1 P at 1.54 Å, 1 Cu at 1.97 Å, 2 Na at 2.33–2.39 Å
O ×2 at 0.2135 0.5155 0.6673; neighbours 1 P at 1.56 Å, 1 Cu at 1.96 Å, 3 Na at 2.41–2.87 Å
O ×2 at 0.0745 0.7409 0.3532; neighbours 1 P at 1.51 Å, 1 Cu at 2.16 Å, 1 Na at 2.27 Å
O ×2 at 0.0394 0.8491 0.5820; neighbours 1 P at 1.57 Å, 3 Na at 2.29–2.91 Å
Volume 322.4 Å³ per formula unit, formation energy -2.118 eV/atom

---

NaCuP2O7
Space group P2_1/c (No. 14), 44 atoms in the conventional cell
Cell: a = 4.853 Å, b = 13.579 Å, c = 9.606 Å, β = 117.51 °
Na ×4 at 0.4155 0.6303 0.1494; neighbours 7 O at 2.34–2.79 Å
Cu ×4 at 0.4732 0.8474 0.2613; neighbours 5 O at 1.81–2.35 Å
P ×4 at 0.7989 0.8224 0.0638; neighbours 4 O at 1.47–1.61 Å
P ×4 at 0.0039 0.4721 0.2201; neighbours 4 O at 1.47–1.62 Å
O ×4 at 0.8384 0.9391 0.0978; neighbours 2 P at 1.61 Å
O ×4 at 0.1277 0.7827 0.1102; neighbours 1 P at 1.54 Å, 1 Cu at 1.86 Å, 1 Na at 2.43 Å
O ×4 at 0.7023 0.7829 0.1859; neighbours 1 P at 1.55 Å, 1 Cu at 1.81 Å, 1 Na at 2.43 Å
O ×4 at 0.4228 0.1974 0.1009; neighbours 1 P at 1.47 Å, 1 Na at 2.34 Å, 1 Cu at 2.35 Å
O ×4 at 0.7342 0.3975 0.1373; neighbours 1 P at 1.55 Å, 1 Cu at 1.83 Å, 1 Na at 2.53 Å
O ×4 at 0.2475 0.4507 0.1613; neighbours 1 P at 1.55 Å, 1 Cu at 1.85 Å, 1 Na at 2.59 Å
O ×4 at 0.9194 0.5767 0.2041; neighbours 1 P at 1.47 Å, 2 Na at 2.37–2.79 Å
Volume 140.4 Å³ per formula unit, formation energy -2.003 eV/atom